Crystal structures (computed, ±0.03 eV/atom)

BaNd2Se4
Space group I-42d (No. 122), 28 atoms in the conventional cell
Cell: a = 9.081 Å, c = 9.032 Å
Ba ×4 at 0.5000 0.0000 0.2500; neighbours 8 Se at 3.15–3.29 Å
Nd ×8 at 0.6246 0.7500 0.6250; neighbours 8 Se at 2.94–3.28 Å
Se ×16 at 0.4220 0.1680 0.9367; neighbours 4 Nd at 2.94–3.28 Å, 2 Ba at 3.15–3.29 Å
Volume 186.2 Å³ per formula unit, formation energy -2.255 eV/atom
Same arrangement of atoms: Sm2EuS4, La2CeS4, BaLa2S4, YbDy2S4

Ba2Ni3O8
Space group Amm2 (No. 38), 26 atoms in the conventional cell
Cell: a = 3.706 Å, b = 19.429 Å, c = 4.218 Å
Ba ×4 at 0.0000 0.3994 0.5065; neighbours 12 O at 2.65–2.98 Å
Ni ×4 at 0.5000 0.3010 0.0335; neighbours 6 O at 1.84–2.32 Å
Ni ×2 at 0.5000 0.5000 0.0425; neighbours 5 O at 1.80–1.90 Å
O ×4 at 0.0000 0.3113 0.9867; neighbours 2 Ni at 1.87 Å, 2 Ba at 2.65–2.78 Å
O ×4 at 0.5000 0.2929 0.4842; neighbours 3 Ni at 1.84–2.32 Å, 2 Ba at 2.78 Å
O ×2 at 0.5000 0.5000 0.4695; neighbours 1 Ni at 1.80 Å, 4 Ba at 2.70 Å
O ×4 at 0.5000 0.4024 0.9995; neighbours 2 Ni at 1.90–1.98 Å, 4 Ba at 2.79–2.83 Å
O ×2 at 0.0000 0.0000 0.4719; neighbours 2 Ni at 1.88 Å, 4 Ba at 2.77–2.98 Å
Volume 151.9 Å³ per formula unit, formation energy -1.363 eV/atom

BaNiO3
Space group P6_3/mmc (No. 194), 10 atoms in the conventional cell
Cell: a = 5.611 Å, c = 4.778 Å
Ba ×2 at 0.6667 0.3333 0.2500; neighbours 12 O at 2.81–2.99 Å
Ni ×2 at 0.0000 0.0000 0.5000; neighbours 6 O at 1.87 Å
O ×6 at 0.8515 0.7029 0.7500; neighbours 2 Ni at 1.87 Å, 4 Ba at 2.81–2.99 Å
Volume 65.1 Å³ per formula unit, formation energy -1.949 eV/atom
Same arrangement of atoms: RbVCl3, RbMnBr3, CsFeBr3, CsMnBr3